Crystal structures of NaCaVO4 (computed, ±1.1 kcal/mol)

1) Cmcm, 96.5 Å³ per formula unit, relative energy 0.0 kcal/mol; a = 5.859 Å, b = 9.266 Å, c = 7.112 Å
   Na (0.000, 0.321, 0.750): 6 O at 2.29–3.05 Å
   Ca (0.000, 0.000, 0.500): 6 O at 2.33–2.36 Å
   V (0.000, 0.647, 0.750): 4 O at 1.68–1.74 Å
   O (0.000, 0.247, 0.057): 1 V at 1.68 Å, 1 Na at 2.29 Å, 1 Ca at 2.33 Å
   O (0.741, 0.036, 0.750): 1 V at 1.74 Å, 2 Ca at 2.36 Å, 2 Na at 2.44–3.05 Å
2) Cmcm, 96.4 Å³ per formula unit, relative energy 13.8 kcal/mol; a = 5.883 Å, b = 9.243 Å, c = 7.094 Å
   Na (0.500, 0.000, 0.000): 6 O at 2.32–2.40 Å
   Ca (0.500, 0.682, 0.250): 6 O at 2.26–3.09 Å
   V (0.500, 0.355, 0.250): 4 O at 1.70–1.72 Å
   O (0.230, 0.969, 0.250): 1 V at 1.72 Å, 2 Ca at 2.39–3.09 Å, 2 Na at 2.40 Å
   O (0.500, 0.247, 0.055): 1 V at 1.70 Å, 1 Ca at 2.26 Å, 1 Na at 2.32 Å


Crystal structures of NaCaZnScSi4O12 (±3 kcal/mol)

A) P2/c, 221.7 Å³ per formula unit, energy above the lowest 0.0 kcal/mol
   Na: 8 O at 2.38–2.79 Å
   Ca: 8 O at 2.34–2.74 Å
   Sc: 6 O at 2.02–2.17 Å
   Zn: 6 O at 2.04–2.14 Å
   Si: 4 O at 1.59–1.67 Å
   O: 1 to 2 Si at 1.59–1.67 Å, 0 to 1 Na at 2.38–2.79 Å, 0 to 1 Ca at 2.34–2.74 Å, 0 to 1 Zn at 2.04–2.14 Å, 0 to 1 Sc at 2.02–2.17 Å

B) C2, 221.8 Å³ per formula unit, energy above the lowest 0.2 kcal/mol
   Na: 8 O at 2.38–2.80 Å
   Ca: 8 O at 2.33–2.73 Å
   Sc: 6 O at 2.03–2.16 Å
   Zn: 6 O at 2.04–2.15 Å
   Si: 4 O at 1.59–1.67 Å
   O: 1 to 2 Si at 1.59–1.67 Å, 0 to 1 Na at 2.38–2.80 Å, 0 to 1 Ca at 2.33–2.73 Å, 0 to 1 Zn at 2.04–2.15 Å, 0 to 1 Sc at 2.03–2.16 Å


Crystal structures of NaCd3 (±7 meV/atom)

1) P6_3/mmc, 87.5 Å³ per formula unit, energy above the lowest 4 meV/atom; a = 6.357 Å, c = 5.004 Å
   Na (0.333, 0.667, 0.750): 12 Cd at 3.12–3.18 Å
   Cd (0.165, 0.329, 0.250): 8 Cd at 3.09–3.22 Å, 4 Na at 3.12–3.18 Å
2) Fm-3m, 86.2 Å³ per formula unit, energy above the lowest 0 meV/atom; a = 7.013 Å
   Na (0.000, 0.500, 0.500): 14 Cd at 3.04–3.51 Å
   Cd (0.750, 0.250, 0.250): 10 Cd at 3.04–3.51 Å, 4 Na at 3.04 Å
   Cd (0.000, 0.000, 0.500): 8 Cd at 3.04 Å, 6 Na at 3.51 Å


Crystal structures of NaCd3V4O12 (±3 kcal/mol)

1) P1, 210.0 Å³ per formula unit, energy above the lowest 0.0 kcal/mol
   Na: 9 O at 2.31–2.98 Å
   V: 6 O at 1.69–2.21 Å
   Cd: 5 to 8 O at 2.18–2.61 Å
   O: 2 V at 1.69–2.21 Å, 1 to 2 Cd at 2.18–2.61 Å, 0 to 2 Na at 2.31–2.98 Å

2) P1, 209.0 Å³ per formula unit, energy above the lowest 0.6 kcal/mol
   Na: 10 O at 2.27–3.03 Å
   V: 6 O at 1.74–2.09 Å
   Cd: 6 to 7 O at 2.21–2.62 Å
   O: 2 V at 1.74–2.09 Å, 1 to 2 Cd at 2.21–2.62 Å, 0 to 2 Na at 2.27–3.03 Å


Crystal structures of NaCdFeP2O8 (±7 meV/atom)

a) P1, 150.8 Å³ per formula unit, energy above the lowest 0 meV/atom; a = 6.458 Å, b = 8.835 Å, c = 16.805 Å, α = 81.5 °, β = 84.4 °, γ = 72.8 °
   Na: 7 to 8 O at 2.28–3.01 Å
   Cd: 6 O at 2.17–2.53 Å
   Fe: 6 O at 1.90–2.23 Å
   P: 4 O at 1.50–1.57 Å
   O: 1 P at 1.50–1.57 Å, 0 to 2 Fe at 1.90–2.23 Å, 0 to 2 Cd at 2.17–2.53 Å, 0 to 2 Na at 2.28–3.01 Å

b) P1, 181.4 Å³ per formula unit, energy above the lowest 487 meV/atom; a = 8.284 Å, b = 8.761 Å, c = 15.921 Å, α = 74.5 °, β = 86.6 °, γ = 77.9 °
   Na: 4 to 6 O at 2.17–2.96 Å
   Cd: 3 to 6 O at 2.11–2.61 Å
   Fe: 3 to 6 O at 1.63–2.45 Å, 0 to 1 Fe at 2.60 Å
   P: 3 to 4 O at 1.47–1.78 Å
   O: 0 to 2 P at 1.47–1.78 Å, 0 to 2 Fe at 1.63–2.45 Å, 0 to 2 Cd at 2.11–2.61 Å, 0 to 1 O at 1.46–1.50 Å, 0 to 2 Na at 2.17–2.96 Å


Crystal structures of NaCdN (±1.9 kJ/mol)

1) P6_3mc, 51.5 Å³ per formula unit, energy above the lowest 5.1 kJ/mol
   Na: 4 N at 2.59–2.70 Å
   Cd: 3 N at 2.20 Å
   N: 3 Cd at 2.20 Å, 4 Na at 2.59–2.70 Å

2) Pnma, 46.2 Å³ per formula unit, energy above the lowest 0.0 kJ/mol
   Na: 3 N at 2.45–2.47 Å
   Cd: 4 N at 2.28–2.41 Å
   N: 4 Cd at 2.28–2.41 Å, 3 Na at 2.45–2.47 Å

3) P-6m2, 59.1 Å³ per formula unit, energy above the lowest 22.3 kJ/mol
   Na: 2 N at 2.35 Å
   Cd: 3 N at 2.20 Å
   N: 3 Cd at 2.20 Å, 2 Na at 2.35 Å